# Polymorphs of MgCu2Mo2O8 (computed, from a machine-learned potential, ±8 kJ/mol)

a) P-1, 139.9 Å³ per formula unit, energy above the lowest 0.0 kJ/mol; a = 4.997 Å, b = 5.705 Å, c = 5.918 Å, α = 109.5 °, β = 91.8 °, γ = 115.9 °
   Mg: 6 O at 2.05–2.16 Å
   Cu: 5 O at 1.99–2.37 Å
   Mo: 6 O at 1.77–2.29 Å
   O: 1 to 2 Mo at 1.77–2.29 Å, 1 to 2 Cu at 1.99–2.37 Å, 0 to 1 Mg at 2.05–2.16 Å
b) P2_1/c, 167.6 Å³ per formula unit, energy above the lowest 17.8 kJ/mol; a = 6.672 Å, b = 8.192 Å, c = 12.286 Å, β = 93.6 °
   Mg: 6 O at 2.03–2.21 Å
   Cu: 3 to 5 O at 1.93–2.40 Å
   Mo: 4 O at 1.73–1.86 Å
   O: 1 Mo at 1.73–1.86 Å, 0 to 2 Mg at 2.03–2.21 Å, 1 Cu at 1.93–2.40 Å